## Crystal structures of CaV8O8F8 (calculated, ±7 meV/atom)

A) P1, 282.9 Å³ per formula unit, relative energy 0 meV/atom
   Ca: 3 F at 2.14–2.37 Å, 3 O at 2.16–2.26 Å
   V: 3 O at 1.82–2.30 Å, 2 to 3 F at 1.98–2.19 Å, 0 to 1 V at 2.75–2.82 Å
   O: 3 V at 1.82–2.30 Å, 0 to 1 Ca at 2.16–2.26 Å
   F: 2 to 3 V at 1.98–2.19 Å, 0 to 1 Ca at 2.14–2.37 Å
B) P1, 282.7 Å³ per formula unit, relative energy 23 meV/atom
   Ca: 3 O at 2.15–2.21 Å, 3 F at 2.17–2.40 Å
   V: 2 to 4 O at 1.84–2.36 Å, 2 to 4 F at 1.97–2.37 Å, 0 to 1 V at 2.87 Å
   O: 3 V at 1.84–2.36 Å, 0 to 1 Ca at 2.15–2.21 Å
   F: 2 to 3 V at 1.97–2.37 Å, 0 to 1 Ca at 2.17–2.40 Å
C) P1, 280.8 Å³ per formula unit, relative energy 8 meV/atom
   Ca: 2 F at 2.09–2.13 Å, 4 O at 2.17–2.25 Å
   V: 2 to 4 O at 1.86–2.25 Å, 2 to 4 F at 1.95–2.51 Å, 0 to 1 V at 2.85 Å
   O: 3 V at 1.86–2.25 Å, 0 to 1 Ca at 2.17–2.25 Å
   F: 3 V at 1.95–2.51 Å, 0 to 1 Ca at 2.09–2.13 Å

## Crystal structures of CaVF5 (±1.1 kcal/mol)

a) C2/c, 100.3 Å³ per formula unit, energy above the lowest 0.0 kcal/mol
   Ca: 7 F at 2.20–2.42 Å
   V: 6 F at 1.88–1.99 Å
   F: 2 V at 1.99 Å, 1 Ca at 2.38 Å
   F: 1 V at 1.88 Å, 1 Ca at 2.20 Å
   F: 1 V at 1.92 Å, 2 Ca at 2.30–2.42 Å

b) P2_1/c, 98.0 Å³ per formula unit, energy above the lowest 0.5 kcal/mol
   Ca: 7 F at 2.21–2.42 Å
   V: 6 F at 1.87–1.99 Å
   F: 1 V at 1.95 Å, 2 Ca at 2.32–2.41 Å
   F: 1 V at 1.93 Å, 2 Ca at 2.30–2.39 Å
   F: 1 V at 1.87 Å, 1 Ca at 2.21 Å
   F: 1 V at 1.87 Å, 1 Ca at 2.21 Å
   F: 2 V at 1.98 Å, 1 Ca at 2.42 Å

## Crystal structures of CaVO2 (±0.6 kcal/mol)

1) I4/m, 47.4 Å³ per formula unit, relative energy 0.0 kcal/mol; a = 11.166 Å, c = 3.039 Å
   Ca (0.332, 0.370, 0.500): 7 O at 2.28–2.50 Å
   V (0.031, 0.363, 0.500): 4 O at 1.94–2.07 Å, 4 V at 2.69 Å
   O (0.844, 0.647, 0.000): 3 V at 1.99–2.07 Å, 3 Ca at 2.49–2.50 Å
   O (0.028, 0.189, 0.500): 1 V at 1.94 Å, 4 Ca at 2.28–2.34 Å
2) C2/m, 51.2 Å³ per formula unit, relative energy 27.6 kcal/mol; a = 16.387 Å, b = 2.922 Å, c = 11.514 Å, β = 132.0 °
   Ca (0.887, 0.000, 0.230): 5 O at 2.27–2.29 Å
   Ca (0.823, 0.500, 0.455): 5 O at 2.20–2.62 Å
   V (0.351, 0.000, 0.891): 5 O at 1.99–2.14 Å, 2 V at 2.84 Å
   V (0.057, 0.000, 0.210): 5 O at 1.95–2.11 Å, 2 V at 2.84 Å
   O (0.102, 0.000, 0.958): 3 V at 1.95–1.99 Å, 1 Ca at 2.28 Å
   O (0.318, 0.000, 0.677): 3 V at 2.11–2.13 Å, 3 Ca at 2.26–2.62 Å
   O (0.223, 0.500, 0.776): 2 V at 2.14 Å, 3 Ca at 2.23–2.29 Å
   O (0.020, 0.500, 0.301): 2 V at 2.11 Å, 3 Ca at 2.20–2.27 Å